Mixtures of solids and their lowest-energy products at 0 K (calculated)

Sb2S3 + 3 Fe → FeS + 2 FeSbS   -45 ± 6 kcal/mol
38 PtI2 + 19 Zr → 2 Pt3I8 + 15 ZrI4 + 4 ZrPt8   -1968 ± 18 kcal/mol
AcBr3 + Gd: no products of lower energy found
ZnCl2 + 2 NaCl → Na2ZnCl4   -3 ± 1.2 kcal/mol
3 Ag2O + 2 Pr → 6 Ag + Pr2O3   -405 ± 5 kcal/mol
Tm2Se3 + Zn: no products of lower energy found
Ir2S3 + 3 Cd → 2 Ir + 3 CdS   -59 ± 6 kcal/mol
CeS2 + IrS2: no products of lower energy found
GeI2 + 2 TiI4 → GeI4 + 2 TiI3   -4 ± 2 kcal/mol
HoN + Zn: no products of lower energy found